Relaxed crystal structure (calculated, machine-learned potential, ±0.03 eV per atom)

### Li4CuF7
Space group F-43m (No. 216), 48 atoms in the conventional cell
Cell: a = 8.149 Å
Li ×16 at 0.3733 0.6267 0.6267
Cu ×4 at 0.0000 0.5000 0.5000
F ×24 at 0.5000 0.7678 0.5000
F ×4 at 0.7500 0.7500 0.2500
Volume 135.3 Å³ per formula unit, formation energy −31.07 eV per formula unit

---

Relaxed crystal structures (±1.2 kcal/mol per atom)

### Cs3HSe2O8
Space group P2_1/m (No. 11), 28 atoms in the conventional cell
Cell: a = 8.349 Å, b = 6.313 Å, c = 10.769 Å, β = 112.18 °
Cs ×2 at 0.0022 0.2500 0.2349; neighbours 11 O at 3.00–3.95 Å
Cs ×2 at 0.3888 0.2500 0.0506; neighbours 10 O at 3.16–3.29 Å
Cs ×2 at 0.6016 0.2500 0.4474; neighbours 10 O at 3.04–3.34 Å
H ×2 at 0.9973 0.2500 0.7218; neighbours 1 O at 1.02 Å
Se ×2 at 0.7624 0.2500 0.8228; neighbours 4 O at 1.63–1.66 Å
Se ×2 at 0.2361 0.2500 0.6744; neighbours 4 O at 1.61–1.73 Å
O ×4 at 0.6842 0.0371 0.7336; neighbours 1 Se at 1.64 Å, 4 Cs at 3.04–3.19 Å
O ×2 at 0.9749 0.2500 0.8602; neighbours 1 Se at 1.66 Å, 4 Cs at 3.29–3.95 Å
O ×2 at 0.7224 0.2500 0.9598; neighbours 1 Se at 1.63 Å, 4 Cs at 3.00–3.28 Å
O ×4 at 0.3040 0.0356 0.7612; neighbours 1 Se at 1.62 Å, 4 Cs at 3.14–3.22 Å
O ×2 at 0.0144 0.2500 0.6326; neighbours 1 H at 1.02 Å, 1 Se at 1.73 Å, 3 Cs at 3.27–3.49 Å
O ×2 at 0.2583 0.2500 0.5318; neighbours 1 Se at 1.61 Å, 4 Cs at 3.10–3.34 Å
Volume 262.8 Å³ per formula unit, formation energy -485 kcal/mol

---

### MgCr2S4
Space group Fd-3m (No. 227), 56 atoms in the conventional cell, origin choice 2
Cell: a = 10.119 Å
Mg ×8 at 0.6250 0.1250 0.6250; neighbours 4 S at 2.41 Å
Cr ×16 at 0.2500 0.5000 0.2500; neighbours 6 S at 2.41 Å
S ×32 at 0.4877 0.2623 0.4877; neighbours 1 Mg at 2.41 Å, 3 Cr at 2.41 Å
Volume 129.5 Å³ per formula unit, formation energy -188 kcal/mol

---

### Mn3Fe8N8
Space group C2/m (No. 12), 38 atoms in the conventional cell
Cell: a = 15.013 Å, b = 3.822 Å, c = 8.762 Å, β = 124.30 °
Mn ×2 at 0.5000 0.0000 0.0000; neighbours 4 N at 1.95–1.98 Å
Mn ×4 at 0.2076 0.0000 0.7496; neighbours 3 N at 1.79–1.84 Å, 6 Fe at 2.63–2.73 Å
Fe ×4 at 0.5530 0.5000 0.2853; neighbours 4 N at 1.92–1.98 Å
Fe ×4 at 0.8105 0.5000 0.4887; neighbours 4 N at 1.92–2.02 Å, 2 Mn at 2.73 Å
Fe ×4 at 0.4034 0.0000 0.2102; neighbours 4 N at 1.92–2.04 Å, 2 Mn at 2.69 Å
Fe ×4 at 0.6560 0.5000 0.0462; neighbours 3 N at 1.92–2.04 Å, 2 Mn at 2.63 Å
N ×4 at 0.5942 0.5000 0.7706; neighbours 1 Mn at 1.81 Å, 4 Fe at 1.92–2.04 Å
N ×4 at 0.1906 0.0000 0.5298; neighbours 1 Mn at 1.79 Å, 4 Fe at 1.92–2.02 Å
N ×4 at 0.3512 0.0000 0.9390; neighbours 2 Mn at 1.84–1.98 Å, 3 Fe at 1.92–2.04 Å
N ×4 at 0.4459 0.0000 0.7383; neighbours 4 Fe at 1.92–2.04 Å, 1 Mn at 1.95 Å
Volume 207.6 Å³ per formula unit, formation energy 30 kcal/mol

---

### La2Ti3O9
Space group I23 (No. 197), 56 atoms in the conventional cell
Cell: a = 9.006 Å
La ×8 at 0.6931 0.3069 0.3069; neighbours 9 O at 2.48–2.86 Å
Ti ×12 at 0.0000 0.3429 0.5000; neighbours 6 O at 1.92–1.99 Å, 1 Ti at 2.83 Å
O ×24 at 0.8232 0.2133 0.5307; neighbours 2 Ti at 1.95–1.99 Å, 2 La at 2.48–2.50 Å
O ×12 at 0.0000 0.3558 0.0000; neighbours 2 Ti at 1.92 Å, 2 La at 2.86 Å
Volume 182.6 Å³ per formula unit, formation energy -1117 kcal/mol

---

### NiCuSb2
Space group P-3m1 (No. 164), 4 atoms in the conventional cell
Cell: a = 4.042 Å, c = 5.089 Å
Cu ×1 at 0.0000 0.0000 0.0000; neighbours 2 Ni at 2.54 Å, 6 Sb at 2.72 Å
Ni ×1 at 0.0000 0.0000 0.5000; neighbours 2 Cu at 2.54 Å, 6 Sb at 2.60 Å
Sb ×2 at 0.3333 0.6667 0.2732; neighbours 3 Ni at 2.60 Å, 3 Cu at 2.72 Å, 3 Sb at 3.28 Å
Volume 72.0 Å³ per formula unit, formation energy -19 kcal/mol

---

### Ba3AlF9
Space group Pnma (No. 62), 52 atoms in the conventional cell
Cell: a = 10.013 Å, b = 5.503 Å, c = 14.751 Å
Ba ×4 at 0.3303 0.2500 0.4573; neighbours 11 F at 2.50–3.40 Å
Ba ×4 at 0.7649 0.7500 0.8204; neighbours 9 F at 2.63–2.99 Å
Ba ×4 at 0.9468 0.2500 0.6017; neighbours 10 F at 2.61–2.98 Å
Al ×4 at 0.0211 0.2500 0.8317; neighbours 6 F at 1.77–1.82 Å
F ×8 at 0.4543 0.4827 0.5928; neighbours 1 Al at 1.82 Å, 3 Ba at 2.68–2.72 Å
F ×8 at 0.5809 0.0190 0.7416; neighbours 1 Al at 1.77 Å, 3 Ba at 2.63–3.40 Å
F ×4 at 0.6721 0.2500 0.6013; neighbours 1 Al at 1.81 Å, 3 Ba at 2.75–2.88 Å
F ×8 at 0.3508 0.4968 0.0432; neighbours 4 Ba at 2.61–2.71 Å
F ×4 at 0.6399 0.2500 0.1526; neighbours 4 Ba at 2.50–2.98 Å
F ×4 at 0.1385 0.7500 0.2248; neighbours 1 Al at 1.80 Å, 3 Ba at 2.70–2.99 Å
Volume 203.2 Å³ per formula unit, formation energy -1243 kcal/mol

---

### Lu2Pd2Pb
Space group P4/mbm (No. 127), 10 atoms in the conventional cell
Cell: a = 7.625 Å, c = 3.548 Å
Lu ×4 at 0.6702 0.1702 0.5000; neighbours 6 Pd at 2.82–2.90 Å, 4 Pb at 3.34 Å, 7 Lu at 3.55–4.00 Å
Pd ×4 at 0.8732 0.3732 0.0000; neighbours 1 Pd at 2.73 Å, 6 Lu at 2.82–2.90 Å, 2 Pb at 3.01 Å
Pb ×2 at 0.5000 0.5000 0.0000; neighbours 4 Pd at 3.01 Å, 8 Lu at 3.34 Å, 2 Pb at 3.55 Å
Volume 103.1 Å³ per formula unit, formation energy -107 kcal/mol

---

### CsBeF3
Space group Pnma (No. 62), 20 atoms in the conventional cell
Cell: a = 4.805 Å, b = 5.976 Å, c = 12.388 Å
Cs ×4 at 0.7368 0.7500 0.6060; neighbours 10 F at 2.94–3.84 Å
Be ×4 at 0.3146 0.7500 0.1791; neighbours 4 F at 1.51–1.60 Å
F ×4 at 0.3634 0.2500 0.7868; neighbours 2 Be at 1.58–1.60 Å, 2 Cs at 3.33 Å
F ×8 at 0.7409 0.0373 0.8829; neighbours 1 Be at 1.51 Å, 4 Cs at 2.94–3.84 Å
Volume 88.9 Å³ per formula unit, formation energy -396 kcal/mol